## Mg6TiZn polymorphs (computed, ±1.2 kcal/mol)

a) Amm2, 164.1 Å³ per formula unit, energy above the lowest 0.0 kcal/mol
   Mg: 1 Zn at 2.94 Å, 8 Mg at 3.00–3.19 Å, 2 Ti at 3.03 Å
   Mg: 10 Mg at 3.01–3.16 Å, 2 Zn at 3.10 Å
   Mg: 8 Mg at 3.02–3.17 Å, 2 Ti at 3.04–3.22 Å, 2 Zn at 3.06 Å
   Mg: 10 Mg at 3.01–3.16 Å, 2 Ti at 3.10 Å
   Ti: 2 Zn at 2.89 Å, 10 Mg at 3.03–3.22 Å
   Zn: 2 Ti at 2.89 Å, 8 Mg at 2.94–3.10 Å
b) Amm2, 163.0 Å³ per formula unit, energy above the lowest 1.0 kcal/mol
   Mg: 8 Mg at 3.02–3.08 Å, 2 Zn at 3.07–3.20 Å, 2 Ti at 3.12–3.16 Å
   Mg: 8 Mg at 2.99–3.24 Å, 2 Zn at 3.03 Å, 2 Ti at 3.03 Å
   Mg: 2 Zn at 2.99 Å, 10 Mg at 3.03–3.24 Å
   Mg: 2 Ti at 2.97 Å, 10 Mg at 3.04–3.20 Å
   Ti: 10 Mg at 2.97–3.16 Å, 2 Zn at 3.04 Å
   Zn: 10 Mg at 2.99–3.20 Å, 2 Ti at 3.04 Å

## Mg6VAl polymorphs (±5 kJ/mol)

1) Amm2, 161.7 Å³ per formula unit, energy above the lowest 4.8 kJ/mol; a = 4.963 Å, b = 6.022 Å, c = 10.818 Å
   Mg (0.000, 0.251, 0.419): 8 Mg at 3.00–3.07 Å, 2 Al at 3.08–3.11 Å, 2 V at 3.08–3.11 Å
   Mg (0.500, 0.744, 0.084): 8 Mg at 2.94–3.19 Å, 2 V at 3.03 Å, 2 Al at 3.06 Å
   Mg (0.500, 0.000, 0.328): 10 Mg at 3.01–3.14 Å, 2 Al at 3.03 Å
   Mg (0.500, 0.500, 0.326): 10 Mg at 3.00–3.19 Å, 2 V at 3.00 Å
   Al (0.000, 0.000, 0.168): 2 V at 3.01 Å, 10 Mg at 3.03–3.11 Å
   V (0.000, 0.500, 0.170): 10 Mg at 3.00–3.11 Å, 2 Al at 3.01 Å

2) Amm2, 162.2 Å³ per formula unit, energy above the lowest 0.0 kJ/mol; a = 4.894 Å, b = 6.179 Å, c = 10.725 Å
   Mg (0.500, 0.258, 0.085): 2 Al at 2.93–3.26 Å, 8 Mg at 2.99–3.19 Å, 2 V at 3.02 Å
   Mg (0.500, 0.000, 0.332): 10 Mg at 3.02–3.10 Å, 2 Al at 3.09 Å
   Mg (0.000, 0.746, 0.417): 2 V at 3.01–3.18 Å, 8 Mg at 3.04–3.14 Å, 2 Al at 3.06 Å
   Mg (0.000, 0.000, 0.167): 10 Mg at 3.02–3.11 Å, 2 V at 3.09 Å
   Al (0.500, 0.500, 0.321): 2 V at 2.90 Å, 10 Mg at 2.93–3.26 Å
   V (0.000, 0.500, 0.175): 2 Al at 2.90 Å, 10 Mg at 3.01–3.18 Å

## Mg6VBi polymorphs (±1.2 kcal/mol)

a) Amm2, 175.3 Å³ per formula unit, energy above the lowest 1.7 kcal/mol
   Mg: 8 Mg at 3.05–3.16 Å, 2 Bi at 3.14–3.17 Å, 2 V at 3.15 Å
   Mg: 8 Mg at 2.93–3.26 Å, 2 V at 3.11 Å, 2 Bi at 3.20 Å
   Mg: 10 Mg at 3.07–3.23 Å, 2 V at 3.14 Å
   Mg: 10 Mg at 3.04–3.26 Å, 2 Bi at 3.19 Å
   V: 2 Bi at 3.08 Å, 10 Mg at 3.11–3.16 Å
   Bi: 2 V at 3.08 Å, 10 Mg at 3.14–3.20 Å

b) Amm2, 174.4 Å³ per formula unit, energy above the lowest 0.0 kcal/mol
   Mg: 2 V at 3.03–3.24 Å, 8 Mg at 3.04–3.33 Å, 2 Bi at 3.18 Å
   Mg: 10 Mg at 3.11–3.16 Å, 2 V at 3.18 Å
   Mg: 2 Bi at 3.06–3.20 Å, 2 V at 3.09 Å, 8 Mg at 3.09–3.27 Å
   Mg: 10 Mg at 3.11–3.16 Å, 2 Bi at 3.18 Å
   V: 10 Mg at 3.03–3.24 Å, 2 Bi at 3.12 Å
   Bi: 10 Mg at 3.06–3.20 Å, 2 V at 3.12 Å

## Mg6VC polymorphs (±5 kJ/mol)

A) Amm2, 157.1 Å³ per formula unit, energy above the lowest 16.3 kJ/mol; a = 3.085 Å, b = 9.783 Å, c = 10.415 Å
   Mg: 0 to 2 C at 2.43 Å, 0 to 2 V at 2.74–2.99 Å, 6 to 10 Mg at 3.02–3.26 Å
   V: 2 C at 1.94 Å, 8 Mg at 2.74–2.99 Å, 2 V at 3.08 Å
   C: 2 V at 1.94 Å, 4 Mg at 2.43 Å

B) Cm, 156.5 Å³ per formula unit, energy above the lowest 0.0 kJ/mol; a = 11.923 Å, b = 3.287 Å, c = 16.342 Å, β = 102.2 °
   Mg: 0 to 2 C at 2.18–2.28 Å, 8 to 11 Mg at 2.98–3.51 Å, 0 to 3 V at 2.80–3.65 Å
   V: 1 C at 1.81–1.83 Å, 9 to 10 Mg at 2.80–3.65 Å, 2 V at 3.29 Å
   C: 1 V at 1.81–1.83 Å, 5 Mg at 2.18–2.28 Å

## Mg6VCd polymorphs (±7 meV/atom)

a) Amm2, 166.4 Å³ per formula unit, relative energy 0 meV/atom; a = 4.950 Å, b = 6.209 Å, c = 10.826 Å
   Mg (0.500, 0.248, 0.418): 8 Mg at 3.07–3.14 Å, 2 Cd at 3.09–3.15 Å, 2 V at 3.11–3.13 Å
   Mg (0.000, 0.758, 0.086): 8 Mg at 3.01–3.23 Å, 2 V at 3.03 Å, 2 Cd at 3.07 Å
   Mg (0.000, 0.000, 0.327): 10 Mg at 3.01–3.23 Å, 2 V at 3.01 Å
   Mg (0.000, 0.500, 0.331): 2 Cd at 3.06 Å, 10 Mg at 3.07–3.14 Å
   V (0.500, 0.000, 0.168): 10 Mg at 3.01–3.13 Å, 2 Cd at 3.10 Å
   Cd (0.500, 0.500, 0.166): 10 Mg at 3.06–3.15 Å, 2 V at 3.10 Å
b) Amm2, 167.0 Å³ per formula unit, relative energy 3 meV/atom; a = 4.973 Å, b = 6.237 Å, c = 10.767 Å
   Mg (0.500, 0.254, 0.084): 2 Cd at 3.07 Å, 8 Mg at 3.07–3.16 Å, 2 V at 3.11 Å
   Mg (0.500, 0.500, 0.835): 10 Mg at 3.08–3.13 Å, 2 V at 3.12 Å
   Mg (0.000, 0.242, 0.912): 2 Cd at 2.99–3.23 Å, 8 Mg at 3.02–3.22 Å, 2 V at 3.02 Å
   Mg (0.000, 0.500, 0.667): 10 Mg at 3.08–3.13 Å, 2 Cd at 3.12 Å
   V (0.500, 0.500, 0.335): 10 Mg at 3.02–3.12 Å, 2 Cd at 3.04 Å
   Cd (0.000, 0.500, 0.172): 10 Mg at 2.99–3.23 Å, 2 V at 3.04 Å

## Mg6VCo polymorphs (±5 kJ/mol)

a) Amm2, 150.8 Å³ per formula unit, relative energy 0.0 kJ/mol; a = 4.714 Å, b = 5.919 Å, c = 10.810 Å
   Mg (0.000, 0.740, 0.084): 2 Co at 2.77–3.39 Å, 8 Mg at 2.84–3.11 Å, 2 V at 2.99 Å
   Mg (0.000, 0.000, 0.328): 10 Mg at 2.92–3.11 Å, 2 Co at 2.97 Å
   Mg (0.500, 0.259, 0.420): 8 Mg at 2.85–3.12 Å, 2 V at 2.86–3.31 Å, 2 Co at 3.03 Å
   Mg (0.500, 0.000, 0.169): 10 Mg at 2.92–3.12 Å, 2 V at 2.97 Å
   V (0.500, 0.500, 0.191): 2 Co at 2.65 Å, 10 Mg at 2.86–3.31 Å
   Co (0.000, 0.500, 0.304): 2 V at 2.65 Å, 10 Mg at 2.77–3.39 Å
b) Pm, 153.2 Å³ per formula unit, relative energy 4.7 kJ/mol; a = 5.873 Å, b = 4.599 Å, c = 5.911 Å, β = 106.3 °
   Mg (0.115, 0.500, 0.371): 2 V at 2.92–2.97 Å, 10 Mg at 2.95–3.25 Å, 1 Co at 3.44 Å
   Mg (0.148, 0.500, 0.879): 2 Co at 2.86–3.07 Å, 10 Mg at 2.92–3.45 Å, 2 V at 3.54 Å
   Mg (0.824, 0.000, 0.094): 9 Mg at 2.83–3.45 Å, 2 Co at 2.88 Å, 2 V at 3.37 Å
   Mg (0.873, 0.000, 0.617): 9 Mg at 2.82–3.41 Å, 2 V at 2.83 Å, 2 Co at 3.02 Å
   Mg (0.408, 0.000, 0.664): 2 Co at 2.70 Å, 9 Mg at 2.82–3.21 Å, 2 V at 3.20 Å
   Mg (0.365, 0.000, 0.162): 9 Mg at 2.83–3.41 Å, 2 V at 2.90 Å
   V (0.620, 0.500, 0.407): 2 Co at 2.31–3.60 Å, 12 Mg at 2.83–3.55 Å
   Co (0.646, 0.500, 0.805): 2 V at 2.31–3.60 Å, 9 Mg at 2.70–3.44 Å